Polymorphs of Li4Co3Cu3V2O16 (calculated, ±4 kcal/mol)

a) Cm, 258.5 Å³ per formula unit, relative energy 1.1 kcal/mol
   Li: 4 O at 1.74–1.96 Å
   V: 6 O at 1.73–2.08 Å
   Co: 6 O at 1.83–2.03 Å
   Cu: 6 O at 1.88–2.13 Å
   O: 0 to 1 V at 1.73–2.08 Å, 1 Li at 1.74–1.96 Å, 0 to 2 Co at 1.83–2.03 Å, 0 to 2 Cu at 1.88–2.13 Å

b) P1, 258.3 Å³ per formula unit, relative energy 0.0 kcal/mol
   Li: 4 O at 1.74–1.99 Å
   V: 6 O at 1.70–2.19 Å
   Co: 6 O at 1.84–2.03 Å
   Cu: 6 O at 1.83–2.35 Å
   O: 0 to 1 V at 1.70–2.19 Å, 1 Li at 1.74–1.99 Å, 0 to 2 Co at 1.84–2.03 Å, 0 to 2 Cu at 1.83–2.35 Å

Polymorphs of LiCoV2O6 (±7 meV/atom)

A) P1, 96.6 Å³ per formula unit, relative energy 4 meV/atom
   Li: 6 O at 1.98–2.21 Å
   V: 6 O at 1.69–2.33 Å
   Co: 6 O at 1.94–2.28 Å
   O: 2 V at 1.69–2.33 Å, 1 Co at 1.94–2.28 Å, 1 Li at 1.98–2.21 Å

B) P1, 96.7 Å³ per formula unit, relative energy 0 meV/atom
   Li: 6 O at 1.90–2.46 Å
   V: 6 O at 1.67–2.41 Å
   Co: 6 O at 2.02–2.18 Å
   O: 2 V at 1.67–2.41 Å, 1 Co at 2.02–2.18 Å, 1 Li at 1.90–2.46 Å

Polymorphs of VCoSi (±1.9 kJ/mol)

a) Amm2, 35.3 Å³ per formula unit, energy above the lowest 58.4 kJ/mol; a = 7.340 Å, b = 4.754 Å, c = 8.093 Å
   V (0.316, 0.500, 0.833): 7 Co at 2.67–2.78 Å, 5 Si at 2.67–2.74 Å, 4 V at 2.71–2.92 Å
   V (0.181, 0.500, 0.163): 4 V at 2.65–2.92 Å, 5 Co at 2.68–2.77 Å, 7 Si at 2.69–2.72 Å
   Co (0.241, 0.500, 0.497): 4 Si at 2.25–2.31 Å, 2 Co at 2.38 Å, 6 V at 2.74–2.78 Å
   Co (0.500, 0.746, 0.092): 2 Si at 2.28–2.41 Å, 4 Co at 2.33–2.42 Å, 6 V at 2.67–2.75 Å
   Si (0.500, 0.500, 0.334): 6 Co at 2.28–2.41 Å, 6 V at 2.72–2.74 Å
   Si (0.000, 0.255, 0.913): 2 Co at 2.25 Å, 4 Si at 2.30–2.43 Å, 6 V at 2.67–2.71 Å
   Si (0.000, 0.500, 0.668): 2 Co at 2.25 Å, 4 Si at 2.30–2.39 Å, 6 V at 2.67–2.72 Å

b) Pnma, 36.1 Å³ per formula unit, energy above the lowest 0.0 kJ/mol; a = 5.970 Å, b = 3.546 Å, c = 6.826 Å
   V (0.975, 0.750, 0.677): 5 Si at 2.51–2.55 Å, 6 Co at 2.71–2.80 Å, 6 V at 3.01–3.55 Å
   Co (0.143, 0.250, 0.939): 4 Si at 2.24–2.28 Å, 2 Co at 2.60 Å, 6 V at 2.71–2.80 Å
   Si (0.268, 0.250, 0.625): 4 Co at 2.24–2.28 Å, 5 V at 2.51–2.55 Å

Polymorphs of MgCoV2O6 (±6 kJ/mol)

1) P1, 134.6 Å³ per formula unit, energy above the lowest 35.2 kJ/mol
   Mg: 5 O at 1.96–2.04 Å
   V: 5 O at 1.64–2.03 Å
   Co: 5 O at 1.94–2.07 Å
   O: 1 to 3 V at 1.64–2.03 Å, 0 to 2 Mg at 1.96–2.04 Å, 0 to 2 Co at 1.94–2.07 Å
2) C2/m, 111.4 Å³ per formula unit, energy above the lowest 40.5 kJ/mol
   Mg: 6 O at 1.97–2.21 Å
   V: 5 O at 1.66–1.97 Å
   Co: 6 O at 1.95–2.30 Å
   O: 1 to 3 V at 1.66–1.97 Å, 0 to 2 Mg at 1.97–2.21 Å, 0 to 2 Co at 1.95–2.30 Å
3) P1, 98.2 Å³ per formula unit, energy above the lowest 0.0 kJ/mol
   Mg: 6 O at 2.00–2.20 Å
   V: 6 O at 1.74–2.16 Å
   Co: 6 O at 1.99–2.22 Å
   O: 2 V at 1.74–2.16 Å, 1 Co at 1.99–2.22 Å, 1 Mg at 2.00–2.20 Å
4) P1, 98.9 Å³ per formula unit, energy above the lowest 7.4 kJ/mol
   Mg: 6 O at 1.97–2.23 Å
   V: 6 O at 1.78–2.03 Å, 1 V at 2.71 Å
   Co: 6 O at 1.98–2.28 Å
   O: 2 V at 1.78–2.03 Å, 1 Co at 1.98–2.28 Å, 1 Mg at 1.97–2.23 Å
5) Cm, 127.6 Å³ per formula unit, energy above the lowest 3.7 kJ/mol
   Mg: 6 O at 1.96–2.32 Å
   V: 5 O at 1.67–1.98 Å
   Co: 6 O at 1.99–2.34 Å
   O: 1 to 3 V at 1.67–1.98 Å, 0 to 2 Co at 1.99–2.34 Å, 0 to 2 Mg at 1.96–2.32 Å